Relaxed crystal structures (computed, ±0.05 eV per atom)

### TbCu4Al
Space group P-6m2 (No. 187), 6 atoms in the conventional cell
Cell: a = 5.146 Å, c = 4.031 Å
Tb ×1 at 0.0000 0.0000 0.5000; neighbours 15 Cu at 2.97–3.27 Å, 3 Al at 2.97 Å, 2 Tb at 4.03 Å
Al ×1 at 0.3333 0.6667 0.5000; neighbours 9 Cu at 2.51–2.97 Å, 3 Tb at 2.97 Å
Cu ×1 at 0.6667 0.3333 0.5000; neighbours 6 Cu at 2.50 Å, 3 Al at 2.97 Å, 3 Tb at 2.97 Å
Cu ×3 at 0.5008 0.0016 0.0000; neighbours 6 Cu at 2.50–2.59 Å, 2 Al at 2.51 Å, 4 Tb at 3.27 Å
Volume 92.5 Å³ per formula unit, formation energy -1.42 eV per formula unit
Same arrangement of atoms: TmNi4Al, ErCu4Al, YFeNi4, HoCo4Ni

### K9Y3Si12O32F2
Space group P-1 (No. 2), 58 atoms in the conventional cell
Cell: a = 6.805 Å, b = 11.316 Å, c = 11.336 Å, α = 87.64 °, β = 89.94 °, γ = 80.48 °
K ×2 at 0.7305 0.3863 0.9824; neighbours 1 F at 2.56 Å, 8 O at 2.75–3.36 Å
K ×2 at 0.8272 0.1961 0.2236; neighbours 1 F at 2.60 Å, 7 O at 2.77–3.32 Å
K ×2 at 0.8382 0.1529 0.7869; neighbours 1 F at 2.55 Å, 6 O at 2.77–3.28 Å
K ×1 at 0.5000 0.0000 0.0000; neighbours 2 F at 2.67 Å, 6 O at 2.85–3.33 Å
K ×2 at 0.9808 0.6700 0.4872; neighbours 8 O at 2.75–3.27 Å
Y ×1 at 0.0000 0.0000 0.5000; neighbours 6 O at 2.24–2.26 Å
Y ×2 at 0.5126 0.5115 0.6624; neighbours 7 O at 2.21–3.18 Å
Si ×2 at 0.4431 0.7679 0.4887; neighbours 4 O at 1.59–1.66 Å
Si ×2 at 0.6653 0.8635 0.6898; neighbours 4 O at 1.57–1.64 Å
Si ×2 at 0.3451 0.0894 0.6975; neighbours 4 O at 1.58–1.64 Å
Si ×2 at 0.3117 0.3042 0.8384; neighbours 4 O at 1.58–1.64 Å
Si ×2 at 0.0158 0.5135 0.7401; neighbours 4 O at 1.59–1.66 Å
Si ×2 at 0.7160 0.6645 0.8809; neighbours 4 O at 1.58–1.65 Å
O ×2 at 0.4684 0.6241 0.4848; neighbours 1 Si at 1.61 Å, 2 Y at 2.30–2.33 Å, 1 K at 3.27 Å
O ×2 at 0.5071 0.7926 0.6259; neighbours 2 Si at 1.63–1.66 Å, 1 K at 2.83 Å, 1 Y at 3.18 Å
O ×2 at 0.6145 0.8142 0.4054; neighbours 2 Si at 1.62–1.64 Å, 1 K at 2.88 Å
O ×2 at 0.2269 0.8384 0.4568; neighbours 1 Si at 1.59 Å, 1 Y at 2.26 Å, 2 K at 2.75–2.79 Å
O ×2 at 0.8581 0.8728 0.6156; neighbours 1 Si at 1.57 Å, 1 Y at 2.24 Å, 2 K at 2.78–2.80 Å
O ×2 at 0.7233 0.7960 0.8185; neighbours 2 Si at 1.63 Å, 2 K at 3.11–3.33 Å
O ×2 at 0.5483 0.9947 0.7269; neighbours 2 Si at 1.63 Å, 2 K at 2.97–3.11 Å
O ×2 at 0.3091 0.1619 0.8201; neighbours 2 Si at 1.64 Å, 2 K at 2.85–3.25 Å
O ×2 at 0.1591 0.0293 0.6678; neighbours 1 Si at 1.58 Å, 1 Y at 2.25 Å, 2 K at 2.77 Å
O ×2 at 0.0985 0.3723 0.7825; neighbours 2 Si at 1.64 Å, 3 K at 3.17–3.36 Å
O ×2 at 0.2976 0.3199 0.9789; neighbours 2 Si at 1.61 Å, 2 K at 3.16–3.35 Å
O ×2 at 0.5015 0.3499 0.7838; neighbours 1 Si at 1.58 Å, 1 Y at 2.25 Å, 2 K at 2.82–2.92 Å
O ×2 at 0.8362 0.5129 0.6504; neighbours 1 Si at 1.59 Å, 1 Y at 2.21 Å, 2 K at 2.77–2.80 Å
O ×2 at 0.1906 0.5754 0.6857; neighbours 1 Si at 1.59 Å, 1 Y at 2.21 Å, 2 K at 2.75–2.81 Å
O ×2 at 0.9355 0.5815 0.8622; neighbours 2 Si at 1.65 Å, 3 K at 2.96–3.32 Å
O ×2 at 0.5398 0.6025 0.8361; neighbours 1 Si at 1.58 Å, 1 Y at 2.28 Å, 3 K at 2.75–3.14 Å
F ×2 at 0.7488 0.1585 0.0055; neighbours 4 K at 2.55–2.67 Å
Volume 860.2 Å³ per formula unit, formation energy -183.76 eV per formula unit

### Rb3LiTbV2O8
Space group P1 (No. 1), 15 atoms in the conventional cell
Cell: a = 5.950 Å, b = 5.990 Å, c = 7.785 Å, α = 94.01 °, β = 93.47 °, γ = 119.03 °
Rb ×1 at 0.6371 0.3202 0.3131; neighbours 10 O at 2.75–3.74 Å
Rb ×1 at 0.3867 0.7321 0.6747; neighbours 10 O at 2.83–3.35 Å
Rb ×1 at 0.8726 0.9233 0.0320; neighbours 9 O at 2.87–3.61 Å
Li ×1 at 0.2963 0.3217 0.8675; neighbours 4 O at 1.98–2.22 Å
Tb ×1 at 0.0148 0.0113 0.5106; neighbours 6 O at 2.18–2.39 Å
V ×1 at 0.7361 0.3805 0.7612; neighbours 4 O at 1.71–1.85 Å
V ×1 at 0.2931 0.6351 0.2424; neighbours 4 O at 1.69–1.74 Å
O ×1 at 0.6410 0.3710 0.9644; neighbours 1 V at 1.71 Å, 1 Li at 2.01 Å, 3 Rb at 2.75–3.61 Å
O ×1 at 0.2998 0.5962 0.0263; neighbours 1 V at 1.69 Å, 1 Li at 1.98 Å, 3 Rb at 2.91–3.58 Å
O ×1 at 0.8888 0.6826 0.6714; neighbours 1 V at 1.80 Å, 1 Tb at 2.24 Å, 4 Rb at 2.83–3.20 Å
O ×1 at 0.1399 0.3406 0.3226; neighbours 1 V at 1.73 Å, 1 Tb at 2.39 Å, 4 Rb at 2.93–3.23 Å
O ×1 at 0.9196 0.2125 0.7209; neighbours 1 V at 1.84 Å, 1 Li at 2.22 Å, 1 Tb at 2.23 Å, 4 Rb at 3.02–3.74 Å
O ×1 at 0.1396 0.8064 0.2994; neighbours 1 V at 1.73 Å, 1 Tb at 2.35 Å, 4 Rb at 2.87–3.35 Å
O ×1 at 0.4063 0.2219 0.6443; neighbours 1 V at 1.85 Å, 1 Li at 2.04 Å, 1 Tb at 2.18 Å, 3 Rb at 2.91–3.11 Å
O ×1 at 0.6094 0.8093 0.3406; neighbours 1 V at 1.74 Å, 1 Tb at 2.36 Å, 4 Rb at 2.89–3.01 Å
Volume 240.6 Å³ per formula unit, formation energy -38.65 eV per formula unit


Relaxed crystal structures (±1.2 kcal/mol per atom)

### ScNi2Sn
Space group Fm-3m (No. 225), 16 atoms in the conventional cell
Cell: a = 6.207 Å
Sc ×4 at 0.5000 0.5000 0.5000
Ni ×8 at 0.7500 0.2500 0.7500
Sn ×4 at 0.0000 0.5000 0.5000
Volume 59.8 Å³ per formula unit, formation energy -59 kcal/mol
Same arrangement of atoms: LaHg2In, Mg2PmLu, TbAgHg2, HoAgHg2

---

### Na4AlGaSi2SO12
Space group P1 (No. 1), 126 atoms in the conventional cell
Cell: a = 8.700 Å, b = 8.703 Å, c = 21.220 Å, α = 89.47 °, β = 89.44 °, γ = 60.90 °
Na: neighbours 6 to 8 O at 2.28–3.05 Å
Al: neighbours 5 to 6 O at 1.75–2.07 Å
Ga: neighbours 5 to 6 O at 1.82–2.14 Å
Si: neighbours 4 O at 1.61–1.65 Å
S: neighbours 4 O at 1.46–1.48 Å
O: neighbours 0 to 1 S at 1.46–1.48 Å, 0 to 1 Ga at 1.82–2.14 Å, 1 to 3 Na at 2.28–3.05 Å, 0 to 1 Si at 1.61–1.65 Å, 0 to 1 Al at 1.75–2.07 Å
Volume 233.9 Å³ per formula unit, formation energy -1224 kcal/mol